# Crystal structures (computed, from a machine-learned potential, ±0.03 eV per atom)

Cu15Sm4V20O60
Space group R-3 (No. 148), 297 atoms in the conventional cell
Cell: a = 10.284 Å, c = 31.491 Å
Sm ×6; neighbours 12 O at 2.51–2.55 Å
Sm ×6; neighbours 12 O at 2.51–2.56 Å
V ×6; neighbours 6 O at 1.87–1.99 Å
V ×6; neighbours 6 O at 1.92 Å
V ×3; neighbours 6 O at 1.92 Å
V ×18; neighbours 6 O at 1.86–2.00 Å
V ×18; neighbours 6 O at 1.90–1.94 Å
V ×9; neighbours 6 O at 1.91 Å
Cu ×9; neighbours 4 O at 1.96 Å
Cu ×18; neighbours 4 O at 1.96 Å
Cu ×18; neighbours 4 O at 1.95 Å
O ×18; neighbours 2 V at 1.90–2.00 Å, 1 Cu at 1.96 Å, 1 Sm at 2.54 Å
O ×18; neighbours 2 V at 1.92 Å, 1 Cu at 1.96 Å, 1 Sm at 2.53 Å
O ×18; neighbours 2 V at 1.86–1.88 Å, 1 Cu at 1.95 Å
O ×18; neighbours 2 V at 1.93 Å, 1 Cu at 1.96 Å, 1 Sm at 2.53 Å
O ×18; neighbours 2 V at 1.91–1.98 Å, 1 Cu at 1.96 Å, 1 Sm at 2.53 Å
O ×18; neighbours 2 V at 1.87 Å, 1 Cu at 1.95 Å
O ×18; neighbours 2 V at 1.91–1.99 Å, 1 Cu at 1.96 Å, 1 Sm at 2.51 Å
O ×18; neighbours 2 V at 1.92–1.98 Å, 1 Cu at 1.96 Å, 1 Sm at 2.51 Å
O ×18; neighbours 2 V at 1.92 Å, 1 Cu at 1.96 Å, 1 Sm at 2.56 Å
O ×18; neighbours 2 V at 1.92 Å, 1 Cu at 1.96 Å, 1 Sm at 2.55 Å
Volume 961.5 Å³ per formula unit, formation energy -215.46 eV per formula unit

---

Li8Ti15O32
Space group R3m (No. 160), 165 atoms in the conventional cell
Cell: a = 5.902 Å, c = 57.647 Å
Li ×3; neighbours 4 O at 2.00 Å
Li ×3; neighbours 4 O at 1.98–2.00 Å
Li ×3; neighbours 4 O at 1.97–1.99 Å
Li ×3; neighbours 4 O at 1.96–2.00 Å
Li ×3; neighbours 6 O at 2.09 Å
Li ×3; neighbours 4 O at 1.98 Å
Li ×3; neighbours 4 O at 1.95–2.01 Å
Li ×3; neighbours 4 O at 1.97–2.03 Å
Ti ×9; neighbours 6 O at 1.95–2.01 Å
Ti ×3; neighbours 6 O at 1.97–2.02 Å, 3 Ti at 2.90 Å
Ti ×3; neighbours 6 O at 1.97 Å
Ti ×9; neighbours 6 O at 1.90–2.02 Å, 2 Ti at 2.90 Å
Ti ×9; neighbours 6 O at 1.89–2.02 Å, 2 Ti at 2.90 Å
Ti ×9; neighbours 6 O at 1.94–2.02 Å, 1 Ti at 2.90 Å
Ti ×3; neighbours 6 O at 1.95–1.98 Å
O ×9; neighbours 3 Ti at 1.98–2.02 Å, 1 Li at 2.00 Å
O ×3; neighbours 1 Li at 2.00 Å, 3 Ti at 2.00 Å
O ×3; neighbours 3 Ti at 1.95 Å
O ×9; neighbours 3 Ti at 1.97–2.01 Å, 1 Li at 1.97 Å
O ×9; neighbours 2 Ti at 1.90 Å, 2 Li at 1.95–2.09 Å
O ×9; neighbours 3 Ti at 1.97–2.02 Å, 1 Li at 2.00 Å
O ×9; neighbours 2 Ti at 1.89 Å, 2 Li at 1.96–2.10 Å
O ×3; neighbours 3 Ti at 2.00 Å, 1 Li at 2.00 Å
O ×3; neighbours 1 Li at 1.99 Å, 3 Ti at 1.99 Å
O ×9; neighbours 3 Ti at 1.98–2.02 Å, 1 Li at 2.00 Å
O ×3; neighbours 3 Ti at 1.99 Å, 1 Li at 2.03 Å
O ×3; neighbours 3 Ti at 2.00 Å, 1 Li at 2.01 Å
O ×3; neighbours 1 Li at 1.98 Å, 3 Ti at 2.00 Å
O ×9; neighbours 3 Ti at 1.94–1.97 Å
O ×9; neighbours 3 Ti at 1.95–2.02 Å, 1 Li at 1.97 Å
O ×3; neighbours 1 Li at 1.98 Å, 3 Ti at 1.99 Å
Volume 579.7 Å³ per formula unit, formation energy -168.85 eV per formula unit